Polymorphs of Y3Sb (calculated, from a machine-learned potential, ±7 meV/atom)

A) P4_2/n, 116.6 Å³ per formula unit, relative energy 0 meV/atom; a = 12.316 Å, c = 6.148 Å; origin choice 2
   Y (0.640, 0.166, 0.286): 2 Sb at 3.17–3.22 Å, 13 Y at 3.40–4.61 Å
   Y (0.465, 0.924, 0.232): 3 Sb at 3.11–3.22 Å, 11 Y at 3.42–4.66 Å
   Y (0.718, 0.893, 0.534): 4 Sb at 3.12–3.19 Å, 12 Y at 3.49–4.66 Å
   Sb (0.450, 0.293, 0.540): 9 Y at 3.11–3.22 Å
B) P6_3/mmc, 108.5 Å³ per formula unit, relative energy 225 meV/atom; a = 6.792 Å, c = 5.434 Å
   Y (0.171, 0.829, 0.250): 12 Y at 3.31–4.73 Å, 4 Sb at 3.32–3.40 Å
   Sb (0.333, 0.667, 0.750): 12 Y at 3.32–3.40 Å

* * *

Polymorphs of Ba2MgYSbO6 (±1.7 kcal/mol)

1) P1, 188.6 Å³ per formula unit, relative energy 0.0 kcal/mol; a = 5.916 Å, b = 5.977 Å, c = 6.877 Å, α = 66.3 °, β = 65.8 °, γ = 61.7 °
   Ba: 7 to 8 O at 2.51–3.33 Å
   Y: 6 O at 2.15–2.47 Å
   Mg: 4 O at 1.92–2.10 Å
   Sb: 3 O at 1.93–1.97 Å
   O: 0 to 1 Sb at 1.93–1.97 Å, 1 Y at 2.15–2.47 Å, 2 to 3 Ba at 2.51–3.33 Å, 0 to 1 Mg at 1.92–2.10 Å

2) P1, 193.9 Å³ per formula unit, relative energy 14.4 kcal/mol; a = 5.872 Å, b = 5.989 Å, c = 6.637 Å, α = 90.7 °, β = 109.2 °, γ = 116.4 °
   Ba: 6 to 8 O at 2.45–3.50 Å
   Y: 6 O at 2.16–2.47 Å
   Mg: 4 O at 1.92–2.12 Å
   Sb: 3 O at 1.93–1.97 Å
   O: 0 to 1 Mg at 1.92–2.12 Å, 1 Y at 2.16–2.47 Å, 2 to 3 Ba at 2.45–3.50 Å, 0 to 1 Sb at 1.93–1.97 Å

* * *

Polymorphs of YSb (±0.3 kcal/mol)

A) Fm-3m, 57.8 Å³ per formula unit, energy above the lowest 0.0 kcal/mol; a = 6.137 Å
   Y (0.000, 0.500, 0.000): 6 Sb at 3.07 Å, 12 Y at 4.34 Å
   Sb (0.000, 0.000, 0.000): 6 Y at 3.07 Å

B) C2/m, 53.9 Å³ per formula unit, energy above the lowest 16.0 kcal/mol; a = 5.847 Å, b = 4.601 Å, c = 4.009 Å, β = 90.9 °
   Y (0.000, 0.000, 0.500): 8 Sb at 3.05–3.57 Å, 8 Y at 3.72–4.60 Å
   Sb (0.500, 0.000, 0.000): 8 Y at 3.05–3.57 Å

* * *

Y5G2Sb, G = Ni, Pd and Pt, space group I4/mcm (No. 140) (±5 kJ/mol per atom)

- Y5Ni2Sb: a 7.700 Å, c 12.986 Å, volume per formula unit 192.5 Å³, formation energy −454 kJ/mol
- Y5Pd2Sb: a 7.680 Å, c 13.587 Å, volume per formula unit 200.4 Å³, formation energy −647 kJ/mol
- Y5Pt2Sb: a 7.729 Å, c 13.396 Å, volume per formula unit 200.0 Å³, formation energy −802 kJ/mol

* * *

Crystal structure (±0.03 eV per atom)

Ba2MgYSbO6
Space group P1 (No. 1), 11 atoms in the conventional cell
Cell: a = 5.872 Å, b = 5.989 Å, c = 6.637 Å, α = 90.67 °, β = 109.20 °, γ = 116.41 °
Ba ×1 at 0.4131 0.1786 0.5386; neighbours 6 O at 2.45–2.99 Å
Ba ×1 at 0.5937 0.7499 0.2359; neighbours 8 O at 2.57–3.50 Å
Y ×1 at 0.1221 0.0181 0.9886; neighbours 6 O at 2.16–2.47 Å
Mg ×1 at 0.8921 0.3870 0.1218; neighbours 4 O at 1.92–2.12 Å
Sb ×1 at 0.0877 0.5632 0.6560; neighbours 3 O at 1.93–1.97 Å
O ×1 at 0.0161 0.1527 0.2399; neighbours 1 Mg at 1.92 Å, 1 Y at 2.22 Å, 2 Ba at 2.45–2.57 Å
O ×1 at 0.3837 0.8736 0.8475; neighbours 1 Sb at 1.93 Å, 1 Y at 2.47 Å, 2 Ba at 2.74–2.76 Å
O ×1 at 0.5436 0.3055 0.1539; neighbours 1 Mg at 1.97 Å, 1 Y at 2.16 Å, 3 Ba at 2.57–3.50 Å
O ×1 at 0.9792 0.3223 0.8480; neighbours 1 Sb at 1.97 Å, 1 Mg at 2.12 Å, 1 Y at 2.40 Å, 2 Ba at 2.99–3.42 Å
O ×1 at 0.8319 0.6931 0.6540; neighbours 1 Sb at 1.97 Å, 1 Y at 2.47 Å, 2 Ba at 2.77–2.84 Å
O ×1 at 0.1367 0.7559 0.2158; neighbours 1 Mg at 1.97 Å, 1 Y at 2.20 Å, 3 Ba at 2.66–3.22 Å
Volume 193.9 Å³ per formula unit, formation energy -30.53 eV per formula unit

* * *

Polymorphs of YSbO3 (±0.8 kcal/mol)

A) Cc, 74.4 Å³ per formula unit, energy above the lowest 4.1 kcal/mol; a = 11.270 Å, b = 6.380 Å, c = 12.517 Å, β = 97.0 °
   Y: 6 to 7 O at 2.21–2.48 Å
   Sb: 3 to 4 O at 1.95–2.33 Å
   O: 0 to 2 Sb at 1.95–2.33 Å, 1 to 3 Y at 2.21–2.48 Å
B) P6_3/mmc, 76.2 Å³ per formula unit, energy above the lowest 26.1 kcal/mol; a = 3.722 Å, c = 12.696 Å
   Y: 8 O at 2.35–3.17 Å
   Sb: 5 O at 2.15–2.22 Å
   O: 1 to 3 Sb at 2.15–2.22 Å, 2 to 3 Y at 2.35–3.17 Å
C) R3m, 87.4 Å³ per formula unit, energy above the lowest 0.0 kcal/mol; a = 6.193 Å, c = 7.894 Å
   Y: 6 O at 2.19–2.38 Å, 1 Sb at 3.02 Å
   Sb: 3 O at 1.97 Å, 1 Y at 3.02 Å
   O: 1 Sb at 1.97 Å, 2 Y at 2.19–2.38 Å
D) Pna2_1, 71.8 Å³ per formula unit, energy above the lowest 3.9 kcal/mol; a = 5.549 Å, b = 5.348 Å, c = 9.680 Å
   Y: 6 O at 2.22–2.39 Å
   Sb: 4 O at 1.96–2.37 Å
   O: 1 to 2 Sb at 1.96–2.37 Å, 2 Y at 2.22–2.39 Å